Crystal structure (calculated, from a machine-learned potential, ±0.03 eV/atom)

ZnCoO3
Space group Pnma (No. 62), 20 atoms in the conventional cell
Cell: a = 4.983 Å, b = 7.254 Å, c = 4.931 Å
Zn ×4 at 0.5439 0.2500 0.0016; neighbours 4 O at 1.99–2.02 Å
Co ×4 at 0.5000 0.0000 0.5000; neighbours 6 O at 1.86–1.92 Å
O ×4 at 0.0658 0.7500 0.8887; neighbours 2 Co at 1.92 Å, 2 Zn at 1.99–2.02 Å
O ×8 at 0.8156 0.4402 0.6791; neighbours 2 Co at 1.86–1.88 Å, 1 Zn at 2.00 Å
Volume 44.6 Å³ per formula unit, formation energy -1.200 eV/atom